## Crystal structures (calculated, ±1.2 kcal/mol per atom)

Li2BaMg2Ge2
Space group R-3m (No. 166), 21 atoms in the conventional cell
Cell: a = 4.578 Å, c = 26.021 Å
Ba ×3 at 0.3333 0.6667 0.6667; neighbours 2 Mg at 3.53 Å, 6 Ge at 3.54 Å, 6 Li at 3.64 Å, 6 Ba at 4.58 Å
Li ×6 at 0.0000 0.0000 0.5706; neighbours 3 Ge at 2.65 Å, 3 Mg at 2.84 Å, 3 Ba at 3.64 Å
Mg ×6 at 0.6667 0.3333 0.4691; neighbours 4 Ge at 2.79–2.89 Å, 3 Li at 2.84 Å, 3 Mg at 3.09 Å, 1 Ba at 3.53 Å
Ge ×6 at 0.3333 0.6667 0.4238; neighbours 3 Li at 2.65 Å, 4 Mg at 2.79–2.89 Å, 3 Ba at 3.54 Å
Volume 157.4 Å³ per formula unit, formation energy −80 kcal/mol

LiBa4Ge4O12
Space group P1 (No. 1), 21 atoms in the conventional cell
Cell: a = 4.613 Å, b = 5.842 Å, c = 12.706 Å, α = 88.09 °, β = 89.44 °, γ = 89.39 °
Ba ×1 at 0.7434 0.2154 0.8521; neighbours 8 O at 2.64–3.43 Å
Ba ×1 at 0.2366 0.3299 0.1390; neighbours 8 O at 2.62–3.33 Å
Ba ×1 at 0.2947 0.6910 0.6483; neighbours 9 O at 2.61–3.52 Å
Ba ×1 at 0.7894 0.8734 0.3403; neighbours 8 O at 2.59–3.45 Å
Li ×1 at 0.8376 0.5411 0.5186; neighbours 4 O at 1.82–1.98 Å
Ge ×1 at 0.1880 0.7283 0.9229; neighbours 4 O at 1.71–1.80 Å
Ge ×1 at 0.6827 0.8152 0.0774; neighbours 4 O at 1.72–1.80 Å
Ge ×1 at 0.8039 0.1270 0.5924; neighbours 4 O at 1.83–1.90 Å
Ge ×1 at 0.3114 0.2834 0.4374; neighbours 4 O at 1.73–1.78 Å
O ×1 at 0.2509 0.4412 0.9034; neighbours 1 Ge at 1.72 Å, 4 Ba at 2.70–3.52 Å
O ×1 at 0.7471 0.0945 0.1084; neighbours 1 Ge at 1.72 Å, 4 Ba at 2.69–3.31 Å
O ×1 at 0.7474 0.8392 0.5436; neighbours 1 Li at 1.82 Å, 1 Ge at 1.83 Å, 3 Ba at 2.59–2.97 Å
O ×1 at 0.1997 0.5668 0.4341; neighbours 1 Ge at 1.73 Å, 1 Li at 1.98 Å, 3 Ba at 2.84–3.45 Å
O ×1 at 0.2630 0.9298 0.8256; neighbours 1 Ge at 1.71 Å, 3 Ba at 2.69–2.93 Å
O ×1 at 0.7496 0.6041 0.1718; neighbours 1 Ge at 1.72 Å, 3 Ba at 2.71–2.91 Å
O ×1 at 0.7773 0.4070 0.6610; neighbours 1 Ge at 1.88 Å, 1 Li at 1.97 Å, 3 Ba at 2.64–2.92 Å
O ×1 at 0.2642 0.1257 0.3253; neighbours 1 Ge at 1.74 Å, 3 Ba at 2.62–2.83 Å
O ×1 at 0.6910 0.2699 0.4625; neighbours 2 Ge at 1.78–1.90 Å, 1 Li at 1.89 Å, 1 Ba at 2.86 Å
O ×1 at 0.1920 0.1446 0.5569; neighbours 2 Ge at 1.78–1.85 Å, 2 Ba at 2.89–3.47 Å
O ×1 at 0.3007 0.8006 0.0520; neighbours 2 Ge at 1.79 Å, 2 Ba at 2.95–3.33 Å
O ×1 at 0.8044 0.7550 0.9475; neighbours 2 Ge at 1.78–1.80 Å, 2 Ba at 2.93–3.43 Å
Volume 342.2 Å³ per formula unit, formation energy −1197 kcal/mol

BaMg2Ge2
Space group I4/mmm (No. 139), 10 atoms in the conventional cell
Cell: a = 4.635 Å, c = 11.325 Å
Ba ×2 at 0.0000 0.0000 0.0000; neighbours 8 Ge at 3.53 Å, 8 Mg at 3.66 Å, 4 Ba at 4.63 Å
Mg ×4 at 0.0000 0.5000 0.7500; neighbours 4 Ge at 2.77 Å, 4 Mg at 3.28 Å, 4 Ba at 3.66 Å
Ge ×4 at 0.0000 0.0000 0.6157; neighbours 1 Ge at 2.62 Å, 4 Mg at 2.77 Å, 4 Ba at 3.53 Å
Volume 121.6 Å³ per formula unit, formation energy −64 kcal/mol

BaMg4Ge3
Space group P4/mmm (No. 123), 8 atoms in the conventional cell
Cell: a = 4.609 Å, c = 8.716 Å
Ba ×1 at 0.0000 0.0000 0.0000; neighbours 8 Ge at 3.50 Å, 8 Mg at 3.61 Å, 4 Ba at 4.61 Å
Mg ×4 at 0.5000 0.0000 0.6811; neighbours 4 Ge at 2.74–2.79 Å, 5 Mg at 3.16–3.26 Å, 2 Ba at 3.61 Å
Ge ×1 at 0.0000 0.0000 0.5000; neighbours 8 Mg at 2.79 Å
Ge ×2 at 0.5000 0.5000 0.8521; neighbours 1 Ge at 2.58 Å, 4 Mg at 2.74 Å, 4 Ba at 3.50 Å
Volume 185.2 Å³ per formula unit, formation energy −88 kcal/mol

Ba5Mg18Ge13
Space group P31m (No. 157), 36 atoms in the conventional cell
Cell: a = 14.597 Å, c = 4.492 Å
Ba ×2 at 0.3333 0.6667 0.9988; neighbours 6 Ge at 3.44 Å, 12 Mg at 3.67–4.30 Å, 2 Ba at 4.49 Å
Ba ×3 at 0.8203 0.0000 0.4921; neighbours 8 Ge at 3.26–3.67 Å, 8 Mg at 3.58–3.86 Å, 4 Ba at 4.49–4.54 Å
Mg ×3 at 0.4427 0.0000 0.0017; neighbours 5 Ge at 2.75–3.18 Å, 8 Mg at 3.21–3.38 Å, 2 Ba at 4.30 Å
Mg ×6 at 0.5167 0.8777 0.4982; neighbours 4 Ge at 2.75–2.84 Å, 5 Mg at 3.09–3.38 Å, 3 Ba at 3.67–3.86 Å
Mg ×6 at 0.8227 0.1964 0.9983; neighbours 4 Ge at 2.75–2.83 Å, 5 Mg at 3.15–3.24 Å, 3 Ba at 3.61–3.71 Å
Mg ×3 at 0.2797 0.0000 0.5061; neighbours 4 Ge at 2.69–2.75 Å, 6 Mg at 3.15–3.29 Å, 2 Ba at 3.58 Å
Ge ×3 at 0.6309 0.0000 0.9972; neighbours 7 Mg at 2.75–2.84 Å, 2 Ba at 3.55–3.58 Å
Ge ×6 at 0.5227 0.6899 0.4978; neighbours 7 Mg at 2.69–3.18 Å, 2 Ba at 3.44 Å
Ge ×3 at 0.1722 0.0000 0.0099; neighbours 1 Ge at 2.54 Å, 4 Mg at 2.73–2.78 Å, 4 Ba at 3.36–3.47 Å
Ge ×1 at 0.0000 0.0000 0.9220; neighbours 3 Ge at 2.54 Å, 6 Ba at 3.26–3.67 Å
Volume 828.9 Å³ per formula unit, formation energy −402 kcal/mol

Ba3MgGeN4
Space group Pnna (No. 52), 36 atoms in the conventional cell
Cell: a = 6.179 Å, b = 10.565 Å, c = 10.078 Å
Ba ×8 at 0.6142 0.6562 0.5897; neighbours 6 N at 2.70–3.51 Å
Ba ×4 at 0.2500 0.5000 0.0916; neighbours 6 N at 2.77–3.10 Å
Mg ×4 at 0.1606 0.7500 0.7500; neighbours 4 N at 2.12 Å
Ge ×4 at 0.2500 0.5000 0.7671; neighbours 4 N at 1.90–1.93 Å
N ×8 at 0.0263 0.5835 0.6664; neighbours 1 Ge at 1.93 Å, 1 Mg at 2.12 Å, 4 Ba at 2.75–3.10 Å
N ×8 at 0.3690 0.8643 0.6325; neighbours 1 Ge at 1.90 Å, 1 Mg at 2.13 Å, 5 Ba at 2.70–3.51 Å
Volume 164.5 Å³ per formula unit, formation energy −154 kcal/mol